Crystal structure (calculated, ±0.05 eV/atom)

### Ga2H6Se3O12
Space group R3c (No. 161), 138 atoms in the conventional cell
Cell: a = 9.181 Å, c = 19.773 Å
Ga ×6 at 0.3333 0.6667 0.7898; neighbours 6 O at 1.95–1.98 Å
Ga ×6 at 0.3333 0.6667 0.0252; neighbours 6 O at 1.93–2.01 Å
H ×18 at 0.2537 0.3666 0.0781; neighbours 1 O at 0.98 Å
H ×18 at 0.2195 0.4736 0.1314; neighbours 1 O at 0.97 Å
Se ×18 at 0.5078 0.5614 0.4095; neighbours 3 O at 1.69–1.72 Å
O ×18 at 0.8503 0.0467 0.0668; neighbours 1 Se at 1.72 Å, 1 Ga at 1.98 Å
O ×18 at 0.0382 0.1925 0.1778; neighbours 1 Se at 1.69 Å, 1 Ga at 1.95 Å
O ×18 at 0.3733 0.5092 0.4758; neighbours 1 Se at 1.70 Å, 1 Ga at 1.93 Å
O ×18 at 0.2849 0.4817 0.0914; neighbours 2 H at 0.97 Å, 1 Ga at 2.01 Å
Volume 240.5 Å³ per formula unit, formation energy -1.294 eV/atom